Na3ScSnSiP2O12 polymorphs (calculated, ±7 meV/atom)

1) Cc, 250.6 Å³ per formula unit, relative energy 0 meV/atom
   Na: 6 to 8 O at 2.34–3.01 Å
   Sc: 6 O at 1.98–2.19 Å
   Si: 4 O at 1.59–1.66 Å
   Sn: 6 O at 1.97–2.12 Å
   P: 4 O at 1.50–1.56 Å
   O: 0 to 1 P at 1.50–1.56 Å, 0 to 1 Sc at 1.98–2.19 Å, 0 to 3 Na at 2.34–3.01 Å, 0 to 1 Si at 1.59–1.66 Å, 0 to 1 Sn at 1.97–2.12 Å
2) Cc, 252.5 Å³ per formula unit, relative energy 0 meV/atom
   Na: 6 to 8 O at 2.29–3.04 Å
   Sc: 6 O at 1.92–2.21 Å
   Si: 4 O at 1.59–1.66 Å
   Sn: 6 O at 1.99–2.11 Å
   P: 4 O at 1.51–1.56 Å
   O: 0 to 1 Si at 1.59–1.66 Å, 0 to 1 Sc at 1.92–2.21 Å, 1 to 3 Na at 2.29–3.04 Å, 0 to 1 P at 1.51–1.56 Å, 0 to 1 Sn at 1.99–2.11 Å


Na3ScTaSi2PO12 polymorphs (±13 kJ/mol)

A) Cc, 252.5 Å³ per formula unit, energy above the lowest 27.8 kJ/mol
   Na: 6 to 8 O at 2.36–3.02 Å
   Sc: 6 O at 1.93–2.17 Å
   Ta: 6 O at 1.93–2.12 Å
   Si: 4 O at 1.57–1.68 Å
   P: 4 O at 1.50–1.58 Å
   O: 0 to 1 P at 1.50–1.58 Å, 0 to 1 Sc at 1.93–2.17 Å, 1 to 3 Na at 2.36–3.02 Å, 0 to 1 Si at 1.57–1.68 Å, 0 to 1 Ta at 1.93–2.12 Å
B) Cc, 257.8 Å³ per formula unit, energy above the lowest 0.0 kJ/mol
   Na: 5 to 8 O at 2.26–2.89 Å
   Sc: 6 O at 1.95–2.22 Å
   Ta: 6 O at 1.88–2.12 Å
   Si: 4 O at 1.58–1.67 Å
   P: 4 O at 1.50–1.56 Å
   O: 0 to 1 Si at 1.58–1.67 Å, 0 to 1 Ta at 1.88–2.12 Å, 1 to 2 Na at 2.26–2.89 Å, 0 to 1 Sc at 1.95–2.22 Å, 0 to 1 P at 1.50–1.56 Å


Na3ScTiSiP2O12 polymorphs

A) Cc, 244.8 Å³ per formula unit, energy above the lowest 6.8 kJ/mol; a = 15.284 Å, b = 8.892 Å, c = 8.818 Å, β = 125.2 °
   Na: 6 to 8 O at 2.27–3.00 Å
   Sc: 6 O at 1.90–2.19 Å
   Ti: 6 O at 1.88–2.14 Å
   Si: 4 O at 1.59–1.67 Å
   P: 4 O at 1.50–1.56 Å
   O: 0 to 1 Si at 1.59–1.67 Å, 0 to 1 Sc at 1.90–2.19 Å, 0 to 3 Na at 2.27–3.00 Å, 0 to 1 P at 1.50–1.56 Å, 0 to 1 Ti at 1.88–2.14 Å

B) Cc, 244.7 Å³ per formula unit, energy above the lowest 0.0 kJ/mol; a = 15.325 Å, b = 8.842 Å, c = 21.668 Å, β = 90.8 °
   Na: 6 to 8 O at 2.27–3.05 Å
   Sc: 6 O at 1.97–2.18 Å
   Ti: 6 O at 1.81–2.14 Å
   Si: 4 O at 1.58–1.70 Å
   P: 4 O at 1.50–1.57 Å
   O: 0 to 1 P at 1.50–1.57 Å, 0 to 1 Sc at 1.97–2.18 Å, 0 to 3 Na at 2.27–3.05 Å, 0 to 1 Si at 1.58–1.70 Å, 0 to 1 Ti at 1.81–2.14 Å


Na3Si2Ge2PO12 polymorphs (±7 meV/atom)

A) Cc, 222.7 Å³ per formula unit, energy above the lowest 3 meV/atom; a = 14.768 Å, b = 8.529 Å, c = 8.621 Å, β = 124.9 °
   Na: 6 to 8 O at 2.25–2.76 Å
   Si: 4 O at 1.60–1.65 Å
   Ge: 6 O at 1.79–2.03 Å
   P: 4 O at 1.52–1.55 Å
   O: 0 to 1 P at 1.52–1.55 Å, 1 Ge at 1.79–2.03 Å, 1 to 3 Na at 2.25–2.76 Å, 0 to 1 Si at 1.60–1.65 Å
B) Cc, 223.7 Å³ per formula unit, energy above the lowest 0 meV/atom; a = 14.785 Å, b = 8.539 Å, c = 8.721 Å, β = 125.6 °
   Na: 6 to 8 O at 2.28–3.05 Å
   Si: 4 O at 1.61–1.64 Å
   Ge: 6 O at 1.78–2.19 Å
   P: 4 O at 1.52–1.54 Å
   O: 0 to 1 Si at 1.61–1.64 Å, 1 Ge at 1.78–2.19 Å, 0 to 3 Na at 2.28–3.05 Å, 0 to 1 P at 1.52–1.54 Å